## Crystal structures (calculated, ±0.03 eV per atom)

MoW3Te2Se2S4
Space group P3m1 (No. 156), 12 atoms in the conventional cell
Cell: a = 3.264 Å, c = 35.307 Å
Te ×1 at 0.0000 0.0000 0.3410
Te ×1 at 0.0000 0.0000 0.2328
Mo ×1 at 0.0000 0.0000 0.0930
W ×1 at 0.0000 0.0000 0.4754
W ×1 at 0.3333 0.6667 0.2869
W ×1 at 0.3333 0.6667 0.6476
Se ×1 at 0.3333 0.6667 0.0457
Se ×1 at 0.3333 0.6667 0.1403
S ×1 at 0.0000 0.0000 0.6910
S ×1 at 0.3333 0.6667 0.4320
S ×1 at 0.3333 0.6667 0.5188
S ×1 at 0.0000 0.0000 0.6042
Volume 325.7 Å³ per formula unit, formation energy -7.15 eV per formula unit

Li12Ni11O28
Space group P1 (No. 1), 51 atoms in the conventional cell
Cell: a = 5.784 Å, b = 6.311 Å, c = 12.788 Å, α = 83.69 °, β = 83.30 °, γ = 74.61 °
Li ×1 at 0.3496 0.6388 0.9295
Li ×1 at 0.2127 0.2902 0.8557
Li ×1 at 0.5697 0.9063 0.8217
Li ×1 at 0.9351 0.5610 0.7163
Li ×1 at 0.7881 0.2188 0.6431
Li ×1 at 0.6403 0.8750 0.5808
Li ×1 at 0.9951 0.4935 0.4969
Li ×1 at 0.3603 0.1584 0.4253
Li ×1 at 0.5810 0.4376 0.2847
Li ×1 at 0.4379 0.0788 0.2217
Li ×1 at 0.7835 0.6987 0.1453
Li ×1 at 0.1481 0.3646 0.0655
Ni ×1 at 0.9983 0.9926 0.9997
Ni ×1 at 0.7125 0.2895 0.8573
Ni ×1 at 0.0698 0.9295 0.7842
Ni ×1 at 0.4288 0.5688 0.7132
Ni ×1 at 0.1423 0.8620 0.5704
Ni ×1 at 0.5027 0.5008 0.4993
Ni ×1 at 0.8566 0.1456 0.4256
Ni ×1 at 0.2150 0.7822 0.3558
Ni ×1 at 0.9276 0.0736 0.2139
Ni ×1 at 0.2850 0.7101 0.1424
Ni ×1 at 0.6409 0.3561 0.0693
O ×1 at 0.9073 0.2994 0.9656
O ×1 at 0.4600 0.3233 0.9642
O ×1 at 0.8151 0.9807 0.8894
O ×1 at 0.2438 0.9615 0.8917
O ×1 at 0.6284 0.5867 0.8119
O ×1 at 0.1622 0.6209 0.8105
O ×1 at 0.9794 0.2364 0.7589
O ×1 at 0.5138 0.2708 0.7585
O ×1 at 0.8902 0.8939 0.6760
O ×1 at 0.3311 0.8772 0.6791
O ×1 at 0.6828 0.5429 0.6044
O ×1 at 0.2367 0.5557 0.6045
O ×1 at 0.5919 0.1959 0.5221
O ×1 at 0.9575 0.8355 0.4657
O ×1 at 0.0597 0.1588 0.5253
O ×1 at 0.4006 0.8087 0.4639
O ×1 at 0.7693 0.4463 0.4031
O ×1 at 0.3008 0.4860 0.3992
O ×1 at 0.6765 0.1150 0.3186
O ×1 at 0.1217 0.0886 0.3196
O ×1 at 0.4594 0.7542 0.2476
O ×1 at 0.0267 0.7661 0.2498
O ×1 at 0.8469 0.3694 0.1688
O ×1 at 0.3758 0.4059 0.1660
O ×1 at 0.7425 0.0448 0.1094
O ×1 at 0.1835 0.0169 0.1060
O ×1 at 0.5528 0.6568 0.0464
O ×1 at 0.0804 0.6959 0.0436
Volume 445.5 Å³ per formula unit, formation energy -71.57 eV per formula unit

Pr6N3S4Cl
Space group Pnma (No. 62), 56 atoms in the conventional cell
Cell: a = 11.503 Å, b = 3.998 Å, c = 26.521 Å
Pr ×4 at 0.7569 0.2500 0.3302
Pr ×4 at 0.7328 0.7500 0.5661
Pr ×4 at 0.4070 0.7500 0.5400
Pr ×4 at 0.9480 0.7500 0.6908
Pr ×4 at 0.3811 0.7500 0.2940
Pr ×4 at 0.0574 0.2500 0.5740
S ×4 at 0.9600 0.2500 0.1366
S ×4 at 0.2891 0.2500 0.6029
S ×4 at 0.6469 0.7500 0.0051
S ×4 at 0.1793 0.7500 0.3610
N ×4 at 0.1168 0.7500 0.7396
N ×4 at 0.0648 0.7500 0.6248
N ×4 at 0.5976 0.7500 0.5108
Cl ×4 at 0.3678 0.2500 0.7339
Volume 304.9 Å³ per formula unit, formation energy -29.41 eV per formula unit